## Crystal structures (calculated, from a machine-learned potential, ±1.2 kcal/mol per atom)

Mo2Rh2C
Space group R-3m (No. 166), 15 atoms in the conventional cell
Cell: a = 2.846 Å, c = 27.333 Å
Mo ×6 at 0.3333 0.6667 0.5484; neighbours 3 C at 2.11 Å, 3 Rh at 2.67 Å, 9 Mo at 2.85–3.11 Å
Rh ×6 at 0.6667 0.3333 0.7081; neighbours 3 Mo at 2.67 Å, 9 Rh at 2.80–2.85 Å
C ×3 at 0.6667 0.3333 0.8333; neighbours 6 Mo at 2.11 Å
Volume 63.9 Å³ per formula unit, formation energy −9 kcal/mol

---

PrNi
Space group Cmcm (No. 63), 8 atoms in the conventional cell
Cell: a = 3.780 Å, b = 10.558 Å, c = 4.329 Å
Pr ×4 at 0.5000 0.3625 0.2500; neighbours 7 Ni at 2.92–3.05 Å, 10 Pr at 3.62–4.33 Å
Ni ×4 at 0.5000 0.0738 0.2500; neighbours 2 Ni at 2.67 Å, 7 Pr at 2.92–3.05 Å
Volume 43.2 Å³ per formula unit, formation energy −15 kcal/mol

---

Nb2TcRe
Space group Imm2 (No. 44), 8 atoms in the conventional cell
Cell: a = 3.171 Å, b = 4.465 Å, c = 9.030 Å
Nb ×2 at 0.5000 0.0000 0.0025; neighbours 4 Tc at 2.74 Å, 4 Re at 2.74–3.19 Å, 6 Nb at 2.80–3.17 Å
Nb ×2 at 0.5000 0.5000 0.2474; neighbours 4 Re at 2.74 Å, 4 Tc at 2.74–3.19 Å, 6 Nb at 2.80–3.17 Å
Re ×2 at 0.0000 0.0000 0.2502; neighbours 8 Nb at 2.74–3.19 Å, 4 Tc at 2.76–3.18 Å, 2 Re at 3.17 Å
Tc ×2 at 0.0000 0.5000 0.9998; neighbours 8 Nb at 2.74–3.19 Å, 4 Re at 2.76–3.18 Å, 2 Tc at 3.17 Å
Volume 63.9 Å³ per formula unit, formation energy −22 kcal/mol

---

Ba2HoB2ClO6
Space group P2_1/m (No. 11), 24 atoms in the conventional cell
Cell: a = 6.400 Å, b = 5.275 Å, c = 11.226 Å, β = 96.26 °
Ba ×2 at 0.5934 0.7500 0.2067; neighbours 8 O at 2.72–3.37 Å, 2 Cl at 3.51 Å
Ba ×2 at 0.8410 0.7500 0.5740; neighbours 5 O at 2.61–2.96 Å, 4 Cl at 3.16–3.35 Å
Ho ×2 at 0.8459 0.7500 0.9126; neighbours 7 O at 2.24–2.39 Å
B ×2 at 0.7117 0.2500 0.0733; neighbours 3 O at 1.35–1.38 Å
B ×2 at 0.8746 0.2500 0.7251; neighbours 3 O at 1.37 Å
Cl ×2 at 0.6506 0.2500 0.4140; neighbours 6 Ba at 3.16–3.51 Å
O ×4 at 0.2121 0.9731 0.2385; neighbours 1 B at 1.38 Å, 1 Ho at 2.24 Å, 2 Ba at 2.61–2.77 Å
O ×4 at 0.8267 0.0293 0.0664; neighbours 1 B at 1.38 Å, 2 Ho at 2.28–2.39 Å, 1 Ba at 2.72 Å
O ×2 at 0.0244 0.2500 0.6465; neighbours 1 B at 1.37 Å, 4 Ba at 2.71–2.96 Å
O ×2 at 0.5077 0.2500 0.0938; neighbours 1 B at 1.35 Å, 1 Ho at 2.26 Å, 3 Ba at 2.95–3.37 Å
Volume 188.4 Å³ per formula unit, formation energy −911 kcal/mol

---

NClO2
Space group P4bm (No. 100), 8 atoms in the conventional cell
Cell: a = 6.373 Å, c = 3.868 Å
N ×2 at 0.0000 0.0000 0.9682
Cl ×2 at 0.5000 0.0000 0.2922; neighbours 2 O at 1.47 Å
O ×4 at 0.8617 0.6383 0.4948; neighbours 1 Cl at 1.47 Å
Volume 78.5 Å³ per formula unit, formation energy 128 kcal/mol

---

Ni3P4O14
Space group P2_1/c (No. 14), 84 atoms in the conventional cell
Cell: a = 9.583 Å, b = 8.276 Å, c = 15.030 Å, β = 126.34 °
Ni ×4 at 0.8619 0.7684 0.2495; neighbours 6 O at 2.01–2.22 Å
Ni ×4 at 0.6355 0.7455 0.5161; neighbours 6 O at 1.84–2.24 Å
Ni ×4 at 0.1006 0.7512 0.9802; neighbours 6 O at 1.81–2.19 Å
P ×4 at 0.4848 0.9416 0.1253; neighbours 4 O at 1.48–1.59 Å
P ×4 at 0.7234 0.9346 0.3733; neighbours 4 O at 1.51–1.60 Å
P ×4 at 0.0296 0.9132 0.1357; neighbours 4 O at 1.50–1.59 Å
P ×4 at 0.2507 0.9127 0.3721; neighbours 4 O at 1.45–1.58 Å
O ×4 at 0.5595 0.9757 0.2504; neighbours 2 P at 1.59 Å
O ×4 at 0.4818 0.9089 0.9199; neighbours 1 P at 1.53 Å, 1 Ni at 1.84 Å
O ×4 at 0.2493 0.9186 0.5589; neighbours 1 P at 1.51 Å, 1 Ni at 1.85 Å
O ×4 at 0.7942 0.9077 0.6268; neighbours 1 P at 1.55 Å, 2 Ni at 1.97–2.13 Å
O ×4 at 0.9421 0.9102 0.8822; neighbours 1 P at 1.54 Å, 2 Ni at 1.89–2.22 Å
O ×4 at 0.2056 0.8818 0.2538; neighbours 2 P at 1.58 Å
O ×4 at 0.0263 0.7827 0.0652; neighbours 1 P at 1.50 Å, 1 Ni at 1.81 Å
O ×4 at 0.4318 0.8741 0.4554; neighbours 1 P at 1.45 Å, 1 Ni at 1.91 Å
O ×4 at 0.2986 0.9035 0.0644; neighbours 1 P at 1.48 Å, 1 Ni at 1.99 Å
O ×4 at 0.6748 0.7887 0.4108; neighbours 1 P at 1.52 Å, 1 Ni at 1.87 Å
O ×4 at 0.8754 0.8948 0.1391; neighbours 1 P at 1.52 Å, 2 Ni at 2.03–2.24 Å
O ×4 at 0.1223 0.7925 0.3675; neighbours 1 P at 1.55 Å, 2 Ni at 1.86–2.04 Å
O ×4 at 0.6060 0.8095 0.1324; neighbours 1 P at 1.55 Å, 2 Ni at 1.98–2.03 Å
O ×4 at 0.8721 0.8980 0.3662; neighbours 1 P at 1.52 Å, 2 Ni at 2.01–2.19 Å
Volume 240.0 Å³ per formula unit, formation energy −943 kcal/mol

---

MgLa2MoO6
Space group I-42m (No. 121), 20 atoms in the conventional cell
Cell: a = 4.284 Å, c = 17.217 Å
La ×4 at 0.5000 0.5000 0.6847; neighbours 6 O at 2.42–2.51 Å
Mg ×2 at 0.5000 0.5000 0.5000; neighbours 4 O at 1.93 Å
Mo ×2 at 0.5000 0.5000 0.0000; neighbours 4 O at 1.92 Å
O ×8 at 0.7511 0.2489 0.5689; neighbours 1 Mo at 1.92 Å, 1 Mg at 1.93 Å, 1 La at 2.51 Å
O ×4 at 0.0000 0.5000 0.7500; neighbours 4 La at 2.42 Å
Volume 158.0 Å³ per formula unit, formation energy −646 kcal/mol

---

MoW3Te4Se2S2
Space group P3m1 (No. 156), 12 atoms in the conventional cell
Cell: a = 3.351 Å, c = 36.187 Å
Te ×1 at 0.0000 0.0000 0.7125; neighbours 3 W at 2.69 Å
Te ×1 at 0.3333 0.6667 0.4114; neighbours 3 Mo at 2.69 Å
Te ×1 at 0.3333 0.6667 0.5145; neighbours 3 Mo at 2.69 Å
Te ×1 at 0.0000 0.0000 0.6091; neighbours 3 W at 2.69 Å
Mo ×1 at 0.0000 0.0000 0.4629; neighbours 6 Te at 2.69 Å, 6 Mo at 3.35 Å
W ×1 at 0.0000 0.0000 0.1037; neighbours 6 S at 2.45 Å
W ×1 at 0.3333 0.6667 0.2754; neighbours 6 Se at 2.54 Å
W ×1 at 0.3333 0.6667 0.6609; neighbours 6 Te at 2.69 Å, 6 W at 3.35 Å
Se ×1 at 0.0000 0.0000 0.3209; neighbours 3 W at 2.54 Å
Se ×1 at 0.0000 0.0000 0.2299; neighbours 3 W at 2.54 Å
S ×1 at 0.3333 0.6667 0.0621; neighbours 3 W at 2.45 Å
S ×1 at 0.3333 0.6667 0.1454; neighbours 3 W at 2.45 Å
Volume 352.0 Å³ per formula unit, formation energy −116 kcal/mol

## Crystal structure (±5 kJ/mol per atom)

### TaVNi
Space group Amm2 (No. 38), 24 atoms in the conventional cell
Cell: a = 8.029 Å, b = 4.913 Å, c = 8.453 Å
Ta ×4 at 0.8151 0.5000 0.8255; neighbours 7 Ni at 2.76–2.97 Å, 5 V at 2.84–2.90 Å, 4 Ta at 2.97–2.99 Å
Ta ×4 at 0.6937 0.5000 0.1600; neighbours 5 Ni at 2.79–2.92 Å, 7 V at 2.87–2.92 Å, 4 Ta at 2.99–3.11 Å
V ×2 at 0.0000 0.5000 0.3415; neighbours 6 Ni at 2.38–2.48 Å, 6 Ta at 2.87–2.90 Å
V ×4 at 0.5000 0.2539 0.9129; neighbours 4 V at 2.37–2.52 Å, 2 Ni at 2.51 Å, 6 Ta at 2.87–2.92 Å
V ×2 at 0.5000 0.5000 0.6717; neighbours 4 V at 2.37–2.52 Å, 2 Ni at 2.51 Å, 6 Ta at 2.84–2.91 Å
Ni ×4 at 0.7556 0.5000 0.5002; neighbours 4 V at 2.38–2.51 Å, 2 Ni at 2.46 Å, 6 Ta at 2.79–2.92 Å
Ni ×4 at 0.0000 0.7441 0.0941; neighbours 4 Ni at 2.40–2.51 Å, 2 V at 2.41–2.48 Å, 6 Ta at 2.76–2.97 Å
Volume 41.7 Å³ per formula unit, formation energy -60 kJ/mol